# Relaxed crystal structure (calculated, from a machine-learned potential, ±0.03 eV/atom)

CuAl2CrTi2S8
Space group Cm (No. 8), 28 atoms in the conventional cell
Cell: a = 12.127 Å, b = 6.961 Å, c = 7.137 Å, β = 124.83 °
Ti ×4 at 0.7396 0.2257 0.9925; neighbours 6 S at 2.36–2.57 Å
Al ×2 at 0.6323 0.5000 0.3881; neighbours 4 S at 2.27–2.29 Å
Al ×2 at 0.5027 0.0000 0.5064; neighbours 6 S at 2.37–2.45 Å
Cr ×2 at 0.5084 0.0000 0.9970; neighbours 6 S at 2.36–2.48 Å
Cu ×2 at 0.3763 0.5000 0.6252; neighbours 4 S at 2.23–2.25 Å
S ×2 at 0.2454 0.5000 0.2449; neighbours 1 Cu at 2.23 Å, 2 Ti at 2.36 Å, 1 Cr at 2.36 Å
S ×2 at 0.7424 0.0000 0.7464; neighbours 1 Cu at 2.23 Å, 2 Ti at 2.37 Å, 1 Al at 2.39 Å
S ×4 at 0.5015 0.7685 0.7481; neighbours 1 Cu at 2.25 Å, 1 Cr at 2.36 Å, 1 Al at 2.37 Å, 1 Ti at 2.37 Å
S ×2 at 0.7609 0.5000 0.7756; neighbours 1 Al at 2.27 Å, 1 Cr at 2.47 Å, 2 Ti at 2.56 Å
S ×2 at 0.2572 0.0000 0.2437; neighbours 2 Al at 2.27–2.45 Å, 2 Ti at 2.54 Å
S ×4 at 0.4961 0.2348 0.2457; neighbours 2 Al at 2.29–2.44 Å, 1 Cr at 2.48 Å, 1 Ti at 2.57 Å
Volume 247.3 Å³ per formula unit, formation energy -1.245 eV/atom

---

# Relaxed crystal structures (±0.05 eV per atom)

Dy6Cr4Al43
Space group P6_3/mcm (No. 193), 106 atoms in the conventional cell
Cell: a = 10.848 Å, c = 17.550 Å
Dy ×12 at 0.4698 0.0000 0.4048; neighbours 15 Al at 3.04–3.42 Å, 1 Dy at 3.41 Å, 1 Cr at 3.50 Å
Al ×24 at 0.2330 0.3920 0.3354; neighbours 1 Cr at 2.65 Å, 8 Al at 2.69–3.00 Å, 2 Dy at 3.05–3.27 Å
Al ×12 at 0.8434 0.0000 0.8851; neighbours 2 Cr at 2.64–2.65 Å, 9 Al at 2.69–2.94 Å, 1 Dy at 3.42 Å
Al ×12 at 0.7484 0.0000 0.4702; neighbours 9 Al at 2.70–2.92 Å, 1 Cr at 2.78 Å, 2 Dy at 3.23 Å
Al ×12 at 0.4526 0.5970 0.2500; neighbours 1 Cr at 2.64 Å, 7 Al at 2.71–2.81 Å, 2 Dy at 3.04 Å
Al ×12 at 0.2469 0.4938 0.5000; neighbours 6 Al at 2.70–2.81 Å, 4 Dy at 3.06–3.34 Å
Al ×8 at 0.3333 0.6667 0.3728; neighbours 9 Al at 2.69–2.81 Å, 3 Dy at 3.20 Å
Al ×6 at 0.8544 0.0000 0.2500; neighbours 2 Cr at 2.51 Å, 10 Al at 2.74–2.88 Å
Cr ×6 at 0.2665 0.0000 0.2500; neighbours 10 Al at 2.51–2.65 Å, 2 Dy at 3.50 Å
Cr ×2 at 0.0000 0.0000 0.5000; neighbours 12 Al at 2.64–2.78 Å
Volume 894.3 Å³ per formula unit, formation energy -15.49 eV per formula unit
Same arrangement of atoms: Ho6Mn4Al43, Tb6V4Al43, Er6Cr4Al43, Nd6Cr4Al43

Er6Cr4Al43
Space group P6_3/mcm (No. 193), 106 atoms in the conventional cell
Cell: a = 10.827 Å, c = 17.496 Å
Er ×12 at 0.4693 0.0000 0.4047; neighbours 15 Al at 3.03–3.40 Å, 1 Er at 3.40 Å, 1 Cr at 3.48 Å
Al ×24 at 0.2334 0.3922 0.3357; neighbours 1 Cr at 2.65 Å, 8 Al at 2.68–3.00 Å, 2 Er at 3.04–3.26 Å
Al ×12 at 0.8434 0.0000 0.8850; neighbours 2 Cr at 2.63–2.65 Å, 9 Al at 2.68–2.94 Å, 1 Er at 3.40 Å
Al ×12 at 0.7478 0.0000 0.4702; neighbours 9 Al at 2.70–2.92 Å, 1 Cr at 2.78 Å, 2 Er at 3.21 Å
Al ×12 at 0.4524 0.5970 0.2500; neighbours 1 Cr at 2.63 Å, 7 Al at 2.71–2.80 Å, 2 Er at 3.03 Å
Al ×12 at 0.2469 0.4938 0.5000; neighbours 6 Al at 2.70–2.81 Å, 4 Er at 3.05–3.34 Å
Al ×8 at 0.3333 0.6667 0.3732; neighbours 9 Al at 2.69–2.80 Å, 3 Er at 3.19 Å
Al ×6 at 0.8542 0.0000 0.2500; neighbours 2 Cr at 2.51 Å, 10 Al at 2.73–2.88 Å
Cr ×6 at 0.2674 0.0000 0.2500; neighbours 10 Al at 2.51–2.65 Å, 2 Er at 3.48 Å
Cr ×2 at 0.0000 0.0000 0.5000; neighbours 12 Al at 2.63–2.78 Å
Volume 888.0 Å³ per formula unit, formation energy -15.15 eV per formula unit
Same arrangement of atoms: Ho6Mn4Al43, Er6Mn4Al43, Sm6V4Al43, Tm6Cr4Al43